## Relaxed crystal structures (calculated, ±0.03 eV per atom)

### Na3TlCPO7
Space group P2_1/m (No. 11), 26 atoms in the conventional cell
Cell: a = 5.174 Å, b = 6.918 Å, c = 9.305 Å, β = 91.27 °
Na ×2 at 0.2394 0.2500 0.9205
Na ×4 at 0.7554 0.9945 0.7571
Tl ×2 at 0.2364 0.7500 0.6126
P ×2 at 0.2862 0.2500 0.6032
C ×2 at 0.2582 0.7500 0.9373
O ×2 at 0.7149 0.2500 0.9250
O ×2 at 0.0307 0.7500 0.8787
O ×2 at 0.4626 0.7500 0.8594
O ×4 at 0.1729 0.0739 0.6817
O ×2 at 0.5820 0.2500 0.6219
O ×2 at 0.7799 0.7500 0.5606
Volume 166.5 Å³ per formula unit, formation energy −25.50 eV per formula unit

---

### Na3VCPO7
Space group P2_1/m (No. 11), 26 atoms in the conventional cell
Cell: a = 5.129 Å, b = 6.682 Å, c = 8.847 Å, β = 91.19 °
Na ×2 at 0.7276 0.7500 0.5827
Na ×4 at 0.2470 0.5079 0.7700
V ×2 at 0.7216 0.2500 0.8450
P ×2 at 0.7890 0.7500 0.9121
C ×2 at 0.7833 0.2500 0.5590
O ×2 at 0.5567 0.2500 0.6198
O ×2 at 0.1936 0.7500 0.5841
O ×2 at 0.9852 0.2500 0.6490
O ×4 at 0.7118 0.9338 0.8159
O ×2 at 0.3453 0.2500 0.9352
O ×2 at 0.0869 0.7500 0.9399
Volume 151.6 Å³ per formula unit, formation energy −29.61 eV per formula unit

---

### Na5V2C4PO16
Space group Fdd2 (No. 43), 224 atoms in the conventional cell
Cell: a = 13.674 Å, b = 13.698 Å, c = 14.057 Å
Na ×16 at 0.9534 0.2383 0.3807
Na ×16 at 0.9886 0.2973 0.1308
Na ×8 at 0.5000 0.0000 0.3312
V ×16 at 0.6274 0.8737 0.4979
P ×8 at 0.5000 0.0000 0.1318
C ×16 at 0.5900 0.4084 0.2059
C ×16 at 0.0884 0.0899 0.0370
O ×16 at 0.1026 0.2301 0.4720
O ×16 at 0.5186 0.3904 0.2627
O ×16 at 0.1028 0.2692 0.2725
O ×16 at 0.4352 0.9354 0.1970
O ×16 at 0.6036 0.3520 0.1349
O ×16 at 0.1024 0.1486 0.1072
O ×16 at 0.4332 0.0665 0.0730
O ×16 at 0.5161 0.1048 0.4802
Volume 329.1 Å³ per formula unit, formation energy −56.71 eV per formula unit

---

### NaVCPO7
Space group P2_1 (No. 4), 22 atoms in the conventional cell
Cell: a = 5.136 Å, b = 6.169 Å, c = 8.806 Å, β = 93.33 °
Na ×2 at 0.8157 0.5493 0.7821
V ×2 at 0.2361 0.2238 0.6706
P ×2 at 0.2961 0.7332 0.5593
C ×2 at 0.3638 0.2588 0.9303
O ×2 at 0.5727 0.7561 0.9351
O ×2 at 0.1187 0.2519 0.8706
O ×2 at 0.5231 0.2638 0.8173
O ×2 at 0.2414 0.9376 0.6594
O ×2 at 0.2248 0.5439 0.6585
O ×2 at 0.8748 0.2500 0.5859
O ×2 at 0.5844 0.7337 0.5274
Volume 139.3 Å³ per formula unit, formation energy −24.02 eV per formula unit

---

### Na2VCPO7
Space group P2_1 (No. 4), 24 atoms in the conventional cell
Cell: a = 5.171 Å, b = 6.366 Å, c = 8.895 Å, β = 92.02 °
Na ×2 at 0.7124 0.7755 0.0847
Na ×2 at 0.2429 0.5326 0.2715
V ×2 at 0.7152 0.2406 0.3380
P ×2 at 0.7806 0.7466 0.4249
C ×2 at 0.7982 0.2490 0.0694
O ×2 at 0.1561 0.7316 0.0672
O ×2 at 0.5641 0.2466 0.1193
O ×2 at 0.9787 0.2650 0.1744
O ×2 at 0.7255 0.9369 0.3218
O ×2 at 0.7051 0.5574 0.3240
O ×2 at 0.3787 0.2573 0.4345
O ×2 at 0.0688 0.7330 0.4680
Volume 146.3 Å³ per formula unit, formation energy −27.67 eV per formula unit

---

### Na3VCPO7
Space group P2_1/m (No. 11), 26 atoms in the conventional cell
Cell: a = 5.266 Å, b = 6.634 Å, c = 8.749 Å, β = 91.33 °
Na ×2 at 0.0000 0.5000 0.0000
Na ×2 at 0.4442 0.7500 0.8412
Na ×2 at 0.5000 0.5000 0.5000
V ×2 at 0.0505 0.2500 0.7212
P ×2 at 0.9868 0.7500 0.6560
C ×2 at 0.5015 0.2500 0.8351
O ×2 at 0.3130 0.2500 0.9290
O ×2 at 0.7317 0.2500 0.8874
O ×4 at 0.0832 0.9343 0.7502
O ×2 at 0.4503 0.2500 0.6927
O ×2 at 0.6981 0.7500 0.6429
O ×2 at 0.1123 0.7500 0.4996
Volume 152.8 Å³ per formula unit, formation energy −29.22 eV per formula unit

---

### Na2YCPO7
Space group P2_1/m (No. 11), 24 atoms in the conventional cell
Cell: a = 4.983 Å, b = 6.923 Å, c = 9.353 Å, β = 90.69 °
Na ×4 at 0.7648 0.4876 0.7933
Y ×2 at 0.2283 0.7500 0.6253
P ×2 at 0.3055 0.2500 0.5881
C ×2 at 0.2655 0.7500 0.9154
O ×2 at 0.7080 0.2500 0.9520
O ×2 at 0.0342 0.7500 0.8501
O ×2 at 0.4708 0.7500 0.8295
O ×4 at 0.1861 0.0683 0.6541
O ×2 at 0.7534 0.7500 0.5759
O ×2 at 0.6141 0.2500 0.6040
Volume 161.3 Å³ per formula unit, formation energy −31.82 eV per formula unit

---

### Na3ZnCPO7
Space group P2_1/m (No. 11), 26 atoms in the conventional cell
Cell: a = 5.203 Å, b = 6.481 Å, c = 8.837 Å, β = 90.62 °
Na ×2 at 0.0000 0.5000 0.0000
Na ×2 at 0.4360 0.7500 0.1630
Na ×2 at 0.5000 0.5000 0.5000
Zn ×2 at 0.0256 0.2500 0.2969
P ×2 at 0.9829 0.7500 0.3453
C ×2 at 0.4980 0.2500 0.1564
O ×2 at 0.3278 0.2500 0.0500
O ×2 at 0.7401 0.2500 0.1207
O ×4 at 0.0746 0.9387 0.2534
O ×2 at 0.4313 0.2500 0.2947
O ×2 at 0.6937 0.7500 0.3637
O ×2 at 0.1225 0.7500 0.5004
Volume 149.0 Å³ per formula unit, formation energy −28.82 eV per formula unit